# Relaxed crystal structure (computed, from a machine-learned potential, ±0.05 eV per atom)

### K3PdH3
Space group P4_2/mnm (No. 136), 56 atoms in the conventional cell
Cell: a = 10.663 Å, c = 10.167 Å
K ×4 at 0.2084 0.7916 0.5000; neighbours 5 H at 2.65–2.72 Å
K ×4 at 0.7925 0.7925 0.5000; neighbours 4 H at 2.59–2.64 Å
K ×16 at 0.2507 0.5045 0.2867; neighbours 5 H at 2.68–3.08 Å
H ×8 at 0.2446 0.7554 0.2446; neighbours 6 K at 2.59–2.71 Å
H ×4 at 0.3889 0.6111 0.5000; neighbours 1 Pd at 1.68 Å, 5 K at 2.72–2.86 Å
H ×4 at 0.5000 0.5000 0.1650; neighbours 1 Pd at 1.68 Å, 4 K at 2.93 Å
H ×8 at 0.0007 0.3438 0.5000; neighbours 1 Pd at 1.67 Å, 4 K at 2.64–3.08 Å
Pd ×2 at 0.5000 0.5000 0.5000; neighbours 2 H at 1.68 Å
Pd ×2 at 0.5000 0.5000 0.0000; neighbours 2 H at 1.68 Å
Pd ×4 at 0.0000 0.5000 0.5000; neighbours 2 H at 1.67 Å
Volume 144.5 Å³ per formula unit, formation energy -1.80 eV per formula unit

* * *

# Relaxed crystal structure (±1.2 kcal/mol per atom)

K2PtH4
Space group P4_2/mnm (No. 136), 14 atoms in the conventional cell
Cell: a = 5.529 Å, c = 8.053 Å
K ×4 at 0.0000 0.5000 0.2500; neighbours 8 H at 2.79–2.82 Å
H ×4 at 0.7105 0.7105 0.0000; neighbours 1 Pt at 1.65 Å, 4 K at 2.82 Å
H ×4 at 0.5000 0.5000 0.2042; neighbours 1 Pt at 1.64 Å, 4 K at 2.79 Å
Pt ×2 at 0.5000 0.5000 0.0000; neighbours 4 H at 1.64 Å
Volume 123.1 Å³ per formula unit, formation energy -64 kcal/mol